Relaxed crystal structures (computed, machine-learned potential, ±5 kJ/mol per atom)

KGe2N3
Space group Cmc2_1 (No. 36), 24 atoms in the conventional cell
Cell: a = 9.972 Å, b = 5.930 Å, c = 5.240 Å
K ×4 at 0.0000 0.1542 0.9741; neighbours 10 N at 2.68–3.25 Å
Ge ×8 at 0.6734 0.1441 0.9950; neighbours 4 N at 1.77–1.89 Å
N ×8 at 0.7352 0.1180 0.3314; neighbours 3 Ge at 1.87 Å, 3 K at 2.81–3.24 Å
N ×4 at 0.0000 0.2978 0.4610; neighbours 2 Ge at 1.77 Å, 4 K at 2.68–3.25 Å
Volume 77.5 Å³ per formula unit, formation energy −147 kJ/mol

Na6Ca2Nb4Si6S3O36
Space group P3c1 (No. 158), 114 atoms in the conventional cell
Cell: a = 8.875 Å, c = 22.195 Å
Na ×6 at 0.2965 0.3357 0.9230; neighbours 7 O at 2.25–2.63 Å
Na ×2 at 0.3333 0.6667 0.5003; neighbours 6 O at 2.39–2.67 Å
Na ×2 at 0.0000 0.0000 0.8284; neighbours 6 O at 2.43–2.45 Å
Na ×2 at 0.6667 0.3333 0.1593; neighbours 6 O at 2.49–2.65 Å
Ca ×2 at 0.3333 0.6667 0.3590; neighbours 6 O at 2.24–2.30 Å
Ca ×2 at 0.0000 0.0000 0.6792; neighbours 6 O at 2.19–2.37 Å
Nb ×2 at 0.3333 0.6667 0.6423; neighbours 6 O at 1.86–2.15 Å
Nb ×2 at 0.0000 0.0000 0.9810; neighbours 6 O at 1.91–2.08 Å
Nb ×2 at 0.6667 0.3333 0.0180; neighbours 6 O at 1.94–1.96 Å
Nb ×2 at 0.6667 0.3333 0.3132; neighbours 6 O at 1.86–2.16 Å
Si ×6 at 0.3045 0.0117 0.5830; neighbours 4 O at 1.54–1.69 Å
Si ×6 at 0.9448 0.3173 0.9170; neighbours 4 O at 1.58–1.69 Å
S ×6 at 0.6256 0.6559 0.2536; neighbours 4 O at 1.44–1.50 Å
O ×6 at 0.5468 0.6463 0.3123; neighbours 1 S at 1.46 Å, 1 Ca at 2.24 Å, 1 Na at 2.62 Å
O ×6 at 0.1386 0.6468 0.7047; neighbours 1 S at 1.48 Å, 1 Nb at 2.15 Å
O ×6 at 0.2542 0.0867 0.6372; neighbours 1 Si at 1.54 Å, 1 Ca at 2.19 Å
O ×6 at 0.7993 0.9737 0.0226; neighbours 1 Si at 1.69 Å, 1 Nb at 1.91 Å, 1 Na at 2.49 Å
O ×6 at 0.7909 0.2561 0.9648; neighbours 1 Si at 1.60 Å, 1 Nb at 1.96 Å, 1 Na at 2.46 Å
O ×6 at 0.4726 0.3115 0.3529; neighbours 1 Si at 1.69 Å, 1 Nb at 1.86 Å
O ×6 at 0.3805 0.4980 0.4266; neighbours 1 Si at 1.58 Å, 3 Na at 2.25–2.63 Å, 1 Ca at 2.30 Å
O ×6 at 0.2920 0.8190 0.5975; neighbours 1 Si at 1.69 Å, 1 Nb at 1.86 Å, 1 Na at 2.67 Å
O ×6 at 0.0199 0.8131 0.7513; neighbours 1 S at 1.44 Å, 1 Ca at 2.37 Å, 1 Na at 2.45 Å
O ×6 at 0.9865 0.1596 0.9150; neighbours 1 Si at 1.62 Å, 1 Nb at 2.08 Å, 3 Na at 2.40–2.51 Å
O ×6 at 0.6229 0.1317 0.0650; neighbours 1 Si at 1.63 Å, 1 Nb at 1.94 Å, 1 Na at 2.65 Å
O ×6 at 0.6444 0.4981 0.2466; neighbours 1 S at 1.50 Å, 1 Nb at 2.16 Å, 1 Na at 2.49 Å
Volume 757.0 Å³ per formula unit, formation energy −14366 kJ/mol

MgNb2V2O8
Space group C2 (No. 5), 26 atoms in the conventional cell
Cell: a = 6.051 Å, b = 13.754 Å, c = 4.896 Å, β = 126.54 °
Mg ×2 at 0.0000 0.7325 0.5000; neighbours 4 O at 1.97–2.01 Å
Nb ×2 at 0.0000 0.4066 0.5000; neighbours 6 O at 1.85–2.31 Å
Nb ×2 at 0.0000 0.5745 0.0000; neighbours 6 O at 1.86–2.22 Å
V ×2 at 0.5000 0.4352 0.5000; neighbours 6 O at 2.05–2.12 Å
V ×2 at 0.5000 0.5593 0.0000; neighbours 6 O at 2.08–2.13 Å
O ×4 at 0.2315 0.4548 0.9725; neighbours 2 Nb at 1.97–2.22 Å, 2 V at 2.09–2.11 Å
O ×4 at 0.2377 0.5344 0.4793; neighbours 2 Nb at 1.97–2.31 Å, 2 V at 2.05–2.08 Å
O ×4 at 0.7970 0.6597 0.0678; neighbours 1 Nb at 1.86 Å, 1 Mg at 1.97 Å, 1 V at 2.13 Å
O ×4 at 0.7512 0.3279 0.5003; neighbours 1 Nb at 1.85 Å, 1 Mg at 2.01 Å, 1 V at 2.12 Å
Volume 163.7 Å³ per formula unit, formation energy −3319 kJ/mol

CsAlTiO4
Space group Imm2 (No. 44), 28 atoms in the conventional cell
Cell: a = 5.737 Å, b = 8.837 Å, c = 9.936 Å
Cs ×2 at 0.0000 0.0000 0.9588; neighbours 11 O at 3.16–3.80 Å
Cs ×2 at 0.5000 0.0000 0.5558; neighbours 11 O at 3.15–3.92 Å
Ti ×4 at 0.5000 0.7933 0.1700; neighbours 4 O at 1.78–1.83 Å
Al ×4 at 0.5000 0.3120 0.8283; neighbours 4 O at 1.70–1.77 Å
O ×8 at 0.7471 0.7772 0.7577; neighbours 1 Al at 1.77 Å, 1 Ti at 1.80 Å, 2 Cs at 3.15 Å
O ×4 at 0.5000 0.2783 0.0022; neighbours 1 Al at 1.75 Å, 1 Ti at 1.78 Å, 4 Cs at 3.51–3.80 Å
O ×2 at 0.0000 0.0000 0.2921; neighbours 2 Al at 1.70 Å, 3 Cs at 3.31–3.88 Å
O ×2 at 0.5000 0.0000 0.1617; neighbours 2 Ti at 1.83 Å, 3 Cs at 3.51–3.92 Å
Volume 125.9 Å³ per formula unit, formation energy −2091 kJ/mol